JCu3ScSe4 in P-43m (No. 215): J = Mg, Ca and Sr (calculated, ±0.03 eV/atom)

compound,a (Å),volume per formula unit (Å³),J–Se distance (Å),formation energy from the elements (eV/atom)
MgCu3ScSe4,5.798,194.9,2.53,-0.925
CaCu3ScSe4,6.004,216.5,2.73,-1.034
SrCu3ScSe4,6.123,229.5,2.85,-1.025

---

Crystal structures of MgSc2Se4 (±1.1 kcal/mol)

A) P-1, 187.0 Å³ per formula unit, energy above the lowest 34.6 kcal/mol; a = 7.045 Å, b = 8.145 Å, c = 13.239 Å, α = 98.7 °, β = 95.1 °, γ = 90.1 °
   Mg: 4 to 6 Se at 2.51–2.79 Å
   Sc: 4 to 6 Se at 2.52–2.76 Å
   Se: 2 to 3 Sc at 2.52–2.76 Å, 0 to 2 Mg at 2.51–2.79 Å
B) Pnma, 155.7 Å³ per formula unit, energy above the lowest 11.3 kcal/mol; a = 12.584 Å, b = 3.780 Å, c = 13.091 Å
   Mg: 7 Se at 2.70–3.18 Å
   Sc: 6 Se at 2.65–2.76 Å
   Se: 2 to 4 Sc at 2.65–2.76 Å, 0 to 3 Mg at 2.70–3.18 Å
C) Fd-3m, 170.9 Å³ per formula unit, energy above the lowest 0.0 kcal/mol; a = 11.098 Å
   Mg: 4 Se at 2.55 Å
   Sc: 6 Se at 2.69 Å
   Se: 1 Mg at 2.55 Å, 3 Sc at 2.69 Å
D) Fdd2, 159.3 Å³ per formula unit, energy above the lowest 8.8 kcal/mol; a = 12.519 Å, b = 13.186 Å, c = 7.720 Å
   Mg: 6 Se at 2.65–2.80 Å
   Sc: 6 Se at 2.62–2.85 Å
   Se: 3 Sc at 2.62–2.85 Å, 1 to 2 Mg at 2.65–2.80 Å

---

Mixtures of solids and their lowest-energy products at 0 K

Sc2Se3 + Cu: no products of lower energy found
2 EuCl3 + Be -> BeCl2 + 2 EuCl2   -3.06 ± 0.18 eV
SrF2 + KF: no products of lower energy found
Rh2Se3 + 2 Er -> 2 Rh + Er2Se3   -8.27 ± 0.3 eV
TcS2 + Tl: no products of lower energy found
PuO2 + Ga: no products of lower energy found
PtS + TcS2: no products of lower energy found
ZnI2 + AlI3: no products of lower energy found